# Crystal structures (computed, ±0.05 eV/atom)

### Ca7SnN6
Space group Ibam (No. 72), 56 atoms in the conventional cell
Cell: a = 6.353 Å, b = 11.762 Å, c = 12.636 Å
Ca ×8 at 0.2164 0.5480 0.5000; neighbours 4 N at 2.43–2.47 Å
Ca ×16 at 0.8791 0.2224 0.3727; neighbours 5 N at 2.32–2.82 Å
Ca ×4 at 0.5000 0.0000 0.2500; neighbours 4 N at 2.50 Å
Sn ×4 at 0.0000 0.0000 0.2500; neighbours 4 N at 2.07 Å
N ×16 at 0.7988 0.1143 0.1772; neighbours 1 Sn at 2.07 Å, 5 Ca at 2.32–2.82 Å
N ×8 at 0.6216 0.1519 0.5000; neighbours 6 Ca at 2.43–2.67 Å
Volume 236.0 Å³ per formula unit, formation energy -0.788 eV/atom

### Ca5Sn2N6
Space group C2/c (No. 15), 52 atoms in the conventional cell
Cell: a = 10.862 Å, b = 6.003 Å, c = 13.639 Å, β = 96.82 °
Ca ×8 at 0.5909 0.2545 0.0212; neighbours 5 N at 2.48–2.72 Å
Ca ×8 at 0.6470 0.4020 0.7161; neighbours 5 N at 2.33–2.66 Å
Ca ×4 at 0.5000 0.8725 0.7500; neighbours 4 N at 2.31–2.56 Å
Sn ×8 at 0.7883 0.1293 0.5857; neighbours 4 N at 2.01–2.14 Å, 1 Sn at 2.79 Å
N ×8 at 0.9645 0.0417 0.6318; neighbours 1 Sn at 2.01 Å, 5 Ca at 2.33–2.72 Å
N ×8 at 0.6603 0.0112 0.6711; neighbours 1 Sn at 2.04 Å, 4 Ca at 2.31–2.63 Å
N ×8 at 0.7643 0.4796 0.5609; neighbours 2 Sn at 2.12–2.14 Å, 3 Ca at 2.48–2.64 Å
Volume 220.7 Å³ per formula unit, formation energy -0.598 eV/atom

### Ca3SnN
Space group R3m (No. 160), 15 atoms in the conventional cell
Cell: a = 8.514 Å, c = 11.163 Å
Ca ×9 at 0.4823 0.5177 0.4277; neighbours 1 N at 2.20 Å
Sn ×3 at 0.3333 0.6667 0.6257; neighbours 1 N at 2.24 Å
N ×3 at 0.3333 0.6667 0.4251; neighbours 3 Ca at 2.20 Å, 1 Sn at 2.24 Å
Volume 233.6 Å³ per formula unit, formation energy -0.141 eV/atom

### SrCa5N4
Space group Pmmn (No. 59), 20 atoms in the conventional cell, origin choice 2
Cell: a = 7.700 Å, b = 8.611 Å, c = 5.950 Å
Sr ×2 at 0.2500 0.2500 0.2749; neighbours 4 N at 2.44–2.61 Å
Ca ×8 at 0.5006 0.0603 0.7482; neighbours 4 N at 2.34–2.98 Å
Ca ×2 at 0.7500 0.2500 0.2614; neighbours 4 N at 2.34–2.50 Å
N ×4 at 0.9954 0.2500 0.0306; neighbours 5 Ca at 2.34–2.98 Å, 1 Sr at 2.44 Å
N ×4 at 0.7500 0.0069 0.4914; neighbours 5 Ca at 2.47–2.50 Å, 1 Sr at 2.61 Å
Volume 197.3 Å³ per formula unit, formation energy -0.672 eV/atom


# Solid-state reactions, energies at 0 K

Ca3N2 + Lu2Se3 = 3 CaSe + 2 LuN
Formation energies (eV): Ca3N2 -4.22; Lu2Se3 -10.60; CaSe -4.63; LuN -4.01.
ΔE = 3×(-4.63) + 2×(-4.01) − 1×(-4.22) − 1×(-10.60) = -7.09 ± 0.3 eV

Y2Se3 + Gd2Te3 = Y2Te3 + Gd2Se3
Formation energies (eV): Y2Se3 -10.98; Gd2Te3 -8.19; Y2Te3 -8.41; Gd2Se3 -10.82.
ΔE = 1×(-8.41) + 1×(-10.82) − 1×(-10.98) − 1×(-8.19) = -0.06 ± 0.3 eV

6 LiF + Y2Te3 = 3 Li2Te + 2 YF3
Formation energies (eV): LiF -6.424; Y2Te3 -8.413; Li2Te -3.604; YF3 -17.974.
ΔE = 3×(-3.604) + 2×(-17.974) − 6×(-6.424) − 1×(-8.413) ≈ 0.20 ± 0.5 eV

2 Li3N + Sc2Se3 = 3 Li2Se + 2 ScN
Formation energies (eV): Li3N -1.7393; Sc2Se3 -9.8493; Li2Se -4.3602; ScN -4.2714.
ΔE = 3×(-4.3602) + 2×(-4.2714) − 2×(-1.7393) − 1×(-9.8493) ≈ -8.30 ± 0.4 eV

BeS + BaO = BeO + BaS
Formation energies (eV): BeS -2.67; BaO -5.73; BeO -6.33; BaS -4.91.
ΔE = 1×(-6.33) + 1×(-4.91) − 1×(-2.67) − 1×(-5.73) = -2.84 ± 0.09 eV

NdBr3 + GdN = NdN + GdBr3
Formation energies (eV): NdBr3 -8.72; GdN -3.50; NdN -3.16; GdBr3 -8.40.
ΔE = 1×(-3.16) + 1×(-8.40) − 1×(-8.72) − 1×(-3.50) = 0.66 ± 0.2 eV


Ca3N2 + Sc2O3 ⟶ 3 CaO + 2 ScN
Formation energies (kJ/mol): Ca3N2 -406.8; Sc2O3 -1922.5; CaO -635.3; ScN -412.1.
ΔE = 3×(-635.3) + 2×(-412.1) − 1×(-406.8) − 1×(-1922.5) ≈ -401 ± 30 kJ/mol

Mg3N2 + 3 CdO ⟶ 3 MgO + Cd3N2
Formation energies (kJ/mol): Mg3N2 -438; CdO -257; MgO -604; Cd3N2 228.
ΔE = 3×(-604) + 1×(228) − 1×(-438) − 3×(-257) = -375 ± 40 kJ/mol


Ca3N2 + 2 BN -> Ca3B2N4   -185 ± 30 kJ/mol
BiF3 + 2 RbF -> Rb2BiF5   -22 ± 6 kJ/mol
V2O5 + 3 Tl2O -> 2 Tl3VO4   -294 ± 30 kJ/mol


Ca3N2 + 2 ScCl3 ⟶ 3 CaCl2 + 2 ScN   -219 ± 10 kcal/mol
Y2Se3 + 2 LuF3 ⟶ 2 YF3 + Lu2Se3   -16 ± 9 kcal/mol
CaI2 + CdS ⟶ CaS + CdI2   3 ± 3 kcal/mol
Cs2Se + CdBr2 ⟶ 2 CsBr + CdSe   -64 ± 4 kcal/mol


# Lowest-energy products of mixtures of solids, 0 K

Ca3N2 + LuN: no products of lower energy found
Cr2Se3 + PdSe: no products of lower energy found
4 XeF6 + 12 RuF4 ⟶ 8 RuF5 + XeRuF11 + 3 XeRuF7   -245 ± 7 kcal/mol
Cs2O + UO3 ⟶ Cs2UO4   -87 ± 3 kcal/mol
InI3 + BI3: no products of lower energy found
NiF2 + TbF3: no products of lower energy found
CaS + Sn: no products of lower energy found
TbF3 + Mo: no products of lower energy found


# Solid-state reactions, energies at 0 K

2 Ca3N2 + 3 HfF4 -> 6 CaF2 + Hf3N4   -466 ± 20 kcal/mol
Na2Se + MgTe -> Na2Te + MgSe   -10 ± 3 kcal/mol
3 Na2O + 2 GdBr3 -> 6 NaBr + Gd2O3   -264 ± 7 kcal/mol
3 Cs2Se + 2 YF3 -> 6 CsF + Y2Se3   48 ± 12 kcal/mol


Ca3N2 + Y2Te3 = 3 CaTe + 2 YN   -6.45 ± 0.3 eV
2 NaCl + ZnBr2 = 2 NaBr + ZnCl2   0.16 ± 0.05 eV
2 CsF + CdTe = Cs2Te + CdF2   1.59 ± 0.18 eV
3 ZnSe + Sc2S3 = 3 ZnS + Sc2Se3   0.48 ± 0.3 eV
3 CdF2 + 2 ScN = Cd3N2 + 2 ScF3   -1.41 ± 0.4 eV
2 Na2Se + HfS2 = 2 Na2S + HfSe2   0.64 ± 0.3 eV
GaF3 + NdN = GaN + NdF3   -4.05 ± 0.2 eV
Rb2O + 2 AgI = 2 RbI + Ag2O   -2.62 ± 0.12 eV